# Relaxed crystal structures (calculated, ±0.03 eV per atom)

### Ag6MgMo10O33
Space group P1 (No. 1), 50 atoms in the conventional cell
Cell: a = 7.545 Å, b = 8.868 Å, c = 11.552 Å, α = 74.54 °, β = 78.31 °, γ = 70.78 °
Mg ×1 at 0.3736 0.2126 0.7654
Ag ×1 at 0.3541 0.9963 0.2585
Ag ×1 at 0.7141 0.8842 0.7410
Ag ×1 at 0.1790 0.4343 0.1936
Ag ×1 at 0.9127 0.4247 0.7303
Ag ×1 at 0.5478 0.5607 0.2704
Ag ×1 at 0.2081 0.5822 0.8484
Mo ×1 at 0.4354 0.2087 0.4720
Mo ×1 at 0.5942 0.7733 0.5252
Mo ×1 at 0.9310 0.2129 0.4747
Mo ×1 at 0.0948 0.7772 0.5161
Mo ×1 at 0.8735 0.8168 0.0525
Mo ×1 at 0.1013 0.1863 0.9852
Mo ×1 at 0.6354 0.2254 0.9764
Mo ×1 at 0.3101 0.8210 0.0040
Mo ×1 at 0.8147 0.0118 0.3150
Mo ×1 at 0.2098 0.9760 0.6752
O ×1 at 0.0279 0.9869 0.0046
O ×1 at 0.1333 0.6845 0.0547
O ×1 at 0.8334 0.3089 0.9533
O ×1 at 0.6547 0.0197 0.0683
O ×1 at 0.3438 0.0323 0.9238
O ×1 at 0.4398 0.3569 0.0370
O ×1 at 0.5096 0.6918 0.9459
O ×1 at 0.7680 0.6723 0.1389
O ×1 at 0.1748 0.3512 0.8619
O ×1 at 0.1415 0.2018 0.1204
O ×1 at 0.8419 0.8265 0.9071
O ×1 at 0.3521 0.8123 0.1482
O ×1 at 0.5968 0.2244 0.8318
O ×1 at 0.7592 0.1883 0.2078
O ×1 at 0.2268 0.8294 0.8140
O ×1 at 0.8910 0.8582 0.2335
O ×1 at 0.1417 0.1564 0.7356
O ×1 at 0.3992 0.3563 0.3398
O ×1 at 0.6470 0.6428 0.6615
O ×1 at 0.9575 0.3520 0.3411
O ×1 at 0.0608 0.6385 0.6491
O ×1 at 0.0384 0.0043 0.3715
O ×1 at 0.9868 0.9849 0.6085
O ×1 at 0.5512 0.0045 0.3818
O ×1 at 0.4778 0.9843 0.6201
O ×1 at 0.2206 0.6647 0.4123
O ×1 at 0.8282 0.3295 0.5791
O ×1 at 0.6232 0.6522 0.4264
O ×1 at 0.4020 0.3140 0.5856
O ×1 at 0.7118 0.1615 0.4538
O ×1 at 0.3163 0.8244 0.5475
O ×1 at 0.8328 0.8252 0.4854
O ×1 at 0.2038 0.1578 0.4955
Volume 697.8 Å³ per formula unit, formation energy -83.40 eV per formula unit

---

### Ag6MgMo10O33
Space group P1 (No. 1), 50 atoms in the conventional cell
Cell: a = 7.620 Å, b = 8.109 Å, c = 11.384 Å, α = 78.74 °, β = 75.34 °, γ = 75.67 °
Mg ×1 at 0.7431 0.3961 0.2777
Ag ×1 at 0.3440 0.0420 0.2549
Ag ×1 at 0.6528 0.9742 0.7478
Ag ×1 at 0.2420 0.4213 0.2094
Ag ×1 at 0.7747 0.5414 0.8241
Ag ×1 at 0.4049 0.6703 0.2812
Ag ×1 at 0.5431 0.3814 0.7402
Mo ×1 at 0.4505 0.2353 0.4799
Mo ×1 at 0.5470 0.7776 0.5192
Mo ×1 at 0.9465 0.2371 0.4844
Mo ×1 at 0.0448 0.7690 0.5301
Mo ×1 at 0.8449 0.7741 0.0546
Mo ×1 at 0.1573 0.2112 0.9506
Mo ×1 at 0.7263 0.1763 0.0133
Mo ×1 at 0.2698 0.8028 0.9814
Mo ×1 at 0.8297 0.9916 0.3212
Mo ×1 at 0.1800 0.0128 0.6766
O ×1 at 0.9923 0.9839 0.0010
O ×1 at 0.0954 0.6547 0.0349
O ×1 at 0.9021 0.3242 0.9664
O ×1 at 0.6534 0.9693 0.1008
O ×1 at 0.3407 0.0155 0.9013
O ×1 at 0.5330 0.3203 0.0712
O ×1 at 0.4628 0.6609 0.9209
O ×1 at 0.7444 0.6071 0.1482
O ×1 at 0.2631 0.3745 0.8728
O ×1 at 0.1858 0.1937 0.0980
O ×1 at 0.8028 0.7790 0.9130
O ×1 at 0.3012 0.8195 0.1236
O ×1 at 0.6976 0.1650 0.8687
O ×1 at 0.8085 0.1687 0.2017
O ×1 at 0.1943 0.8371 0.7903
O ×1 at 0.8975 0.8190 0.2414
O ×1 at 0.1079 0.1835 0.7593
O ×1 at 0.4743 0.3719 0.3248
O ×1 at 0.5769 0.6630 0.6590
O ×1 at 0.9779 0.3696 0.3308
O ×1 at 0.9890 0.6482 0.6688
O ×1 at 0.0419 0.9907 0.3762
O ×1 at 0.9656 0.0055 0.6194
O ×1 at 0.5621 0.9925 0.3798
O ×1 at 0.4444 0.0088 0.6174
O ×1 at 0.1431 0.6219 0.4312
O ×1 at 0.8409 0.3693 0.5918
O ×1 at 0.6071 0.6285 0.4185
O ×1 at 0.4036 0.3723 0.5841
O ×1 at 0.7266 0.1936 0.4415
O ×1 at 0.2826 0.8198 0.5390
O ×1 at 0.7971 0.8347 0.4956
O ×1 at 0.2078 0.1788 0.4953
Volume 652.8 Å³ per formula unit, formation energy -84.09 eV per formula unit


# Ag2Mo2O7 polymorphs (±7 kJ/mol)

1) P2_1/c, 147.3 Å³ per formula unit, energy above the lowest 0.0 kJ/mol
   Ag: 5 to 6 O at 2.32–2.62 Å
   Mo: 6 O at 1.73–2.33 Å
   O: 1 to 3 Mo at 1.73–2.33 Å, 0 to 3 Ag at 2.32–2.62 Å
2) P-1, 144.9 Å³ per formula unit, energy above the lowest 0.7 kJ/mol
   Ag: 5 to 6 O at 2.26–2.74 Å
   Mo: 6 O at 1.72–2.28 Å
   O: 1 to 3 Mo at 1.72–2.28 Å, 0 to 3 Ag at 2.26–2.74 Å